# Crystal structures (computed, machine-learned potential, ±0.03 eV per atom)

### CaCr2O4
Space group Cm (No. 8), 84 atoms in the conventional cell
Cell: a = 10.775 Å, b = 6.072 Å, c = 14.966 Å, β = 92.93 °
Ca ×2 at 0.1682 0.0000 0.9575
Ca ×2 at 0.3348 0.5000 0.6701
Ca ×2 at 0.1663 0.5000 0.8341
Ca ×2 at 0.1645 0.0000 0.3305
Ca ×2 at 0.4996 0.5000 0.5001
Ca ×2 at 0.3356 0.0000 0.1664
Cr ×4 at 0.4202 0.2431 0.8349
Cr ×2 at 0.4940 0.0000 0.6225
Cr ×2 at 0.0014 0.5000 0.9968
Cr ×4 at 0.2496 0.7499 0.5002
Cr ×2 at 0.3277 0.5000 0.2903
Cr ×4 at 0.0825 0.2540 0.1654
Cr ×2 at 0.1716 0.0000 0.7102
Cr ×2 at 0.0054 0.5000 0.3770
Cr ×2 at 0.3548 0.5000 0.0393
O ×4 at 0.0602 0.7193 0.9181
O ×2 at 0.4812 0.0000 0.7520
O ×2 at 0.3594 0.0000 0.9079
O ×4 at 0.4061 0.7582 0.5794
O ×2 at 0.0055 0.0000 0.7693
O ×2 at 0.3124 0.5000 0.4220
O ×4 at 0.2590 0.7636 0.7585
O ×2 at 0.3539 0.5000 0.9128
O ×2 at 0.1697 0.5000 0.5697
O ×4 at 0.2399 0.2635 0.2424
O ×2 at 0.3299 0.0000 0.4305
O ×4 at 0.0929 0.2586 0.4209
O ×2 at 0.1458 0.0000 0.1032
O ×2 at 0.1867 0.0000 0.5785
O ×2 at 0.4925 0.5000 0.2328
O ×2 at 0.1481 0.5000 0.0880
O ×4 at 0.4315 0.2395 0.0765
O ×2 at 0.0184 0.5000 0.2467
Volume 81.5 Å³ per formula unit, formation energy −16.83 eV per formula unit

### CaCr4O8
Space group Cm (No. 8), 26 atoms in the conventional cell
Cell: a = 13.120 Å, b = 2.971 Å, c = 9.154 Å, β = 130.99 °
Ca ×2 at 0.4406 0.0000 0.9260
Cr ×2 at 0.1373 0.5000 0.8329
Cr ×2 at 0.1417 0.0000 0.5087
Cr ×2 at 0.8293 0.0000 0.4982
Cr ×2 at 0.8375 0.5000 0.1792
O ×2 at 0.8390 0.0000 0.3140
O ×2 at 0.9453 0.5000 0.6556
O ×2 at 0.0303 0.5000 0.3675
O ×2 at 0.1370 0.0000 0.6996
O ×2 at 0.1343 0.0000 0.9783
O ×2 at 0.2832 0.5000 0.6623
O ×2 at 0.8402 0.0000 0.0305
O ×2 at 0.7017 0.5000 0.3710
Volume 134.7 Å³ per formula unit, formation energy −30.23 eV per formula unit

### Ca2Cr3O8
Space group P6_3mc (No. 186), 26 atoms in the conventional cell
Cell: a = 5.888 Å, c = 10.455 Å
Ca ×2 at 0.3333 0.6667 0.5206
Ca ×2 at 0.3333 0.6667 0.9348
Cr ×6 at 0.8365 0.1635 0.7456
O ×6 at 0.1545 0.3091 0.6575
O ×6 at 0.4771 0.9542 0.3460
O ×2 at 0.0000 0.0000 0.8450
O ×2 at 0.6667 0.3333 0.6460
Volume 156.9 Å³ per formula unit, formation energy −31.21 eV per formula unit
Same arrangement of atoms: Ca2Ti3O8, Ca2Co3O8, Ca2Ni3O8, Ca2Mn3O8

### CaCrO2
Space group P2_1/m (No. 11), 16 atoms in the conventional cell
Cell: a = 7.818 Å, b = 3.053 Å, c = 8.992 Å, β = 91.38 °
Ca ×2 at 0.1920 0.2500 0.4614
Ca ×2 at 0.1895 0.7500 0.1035
Cr ×2 at 0.4823 0.2500 0.6950
Cr ×2 at 0.1127 0.7500 0.7714
O ×2 at 0.6657 0.2500 0.3875
O ×2 at 0.8441 0.7500 0.0835
O ×2 at 0.6441 0.7500 0.7581
O ×2 at 0.9881 0.2500 0.6559
Volume 53.6 Å³ per formula unit, formation energy −9.81 eV per formula unit

### Ca3Cr2O7
Space group Cmc2_1 (No. 36), 48 atoms in the conventional cell
Cell: a = 19.159 Å, b = 5.312 Å, c = 5.271 Å
Ca ×4 at 0.5000 0.2538 0.2747
Ca ×8 at 0.8147 0.7603 0.2268
Cr ×8 at 0.5984 0.2484 0.7468
O ×4 at 0.0000 0.3047 0.2438
O ×8 at 0.8037 0.2068 0.2599
O ×8 at 0.8932 0.4596 0.9686
O ×8 at 0.9132 0.9606 0.0287
Volume 134.1 Å³ per formula unit, formation energy −32.84 eV per formula unit

### Ca5Cr3O12
Space group P2_1/c (No. 14), 80 atoms in the conventional cell
Cell: a = 10.258 Å, b = 6.685 Å, c = 18.927 Å, β = 122.17 °
Ca ×4 at 0.9274 0.9598 0.2520
Ca ×4 at 0.3359 0.3770 0.9075
Ca ×4 at 0.9713 0.6250 0.4076
Ca ×4 at 0.7282 0.3257 0.8929
Ca ×4 at 0.5641 0.6912 0.3937
Cr ×4 at 0.9421 0.6400 0.0715
Cr ×4 at 0.6995 0.3640 0.5716
Cr ×4 at 0.6726 0.4746 0.2498
O ×4 at 0.6603 0.2232 0.2483
O ×4 at 0.8243 0.5786 0.2500
O ×4 at 0.0291 0.8133 0.0401
O ×4 at 0.5550 0.1904 0.5382
O ×4 at 0.9245 0.7325 0.1533
O ×4 at 0.8740 0.2740 0.6501
O ×4 at 0.0876 0.4574 0.1222
O ×4 at 0.6499 0.5383 0.6187
O ×4 at 0.7552 0.5715 0.9924
O ×4 at 0.7207 0.4298 0.4920
O ×4 at 0.6979 0.5420 0.3433
O ×4 at 0.4858 0.4557 0.8437
Volume 274.7 Å³ per formula unit, formation energy −54.16 eV per formula unit

### Ca2CrO4
Space group Pna2_1 (No. 33), 56 atoms in the conventional cell
Cell: a = 13.372 Å, b = 5.542 Å, c = 9.569 Å
Ca ×4 at 0.5486 0.7275 0.7742
Ca ×4 at 0.6211 0.6817 0.4177
Ca ×4 at 0.6286 0.2264 0.9959
Ca ×4 at 0.7033 0.1770 0.6447
Cr ×4 at 0.5295 0.7751 0.1287
Cr ×4 at 0.7255 0.1761 0.2827
O ×4 at 0.5164 0.5614 0.9973
O ×4 at 0.5281 0.9584 0.5598
O ×4 at 0.5480 0.2824 0.7729
O ×4 at 0.6208 0.3598 0.2414
O ×4 at 0.6471 0.8773 0.1931
O ×4 at 0.6911 0.6173 0.6416
O ×4 at 0.7006 0.9418 0.8488
O ×4 at 0.7587 0.4924 0.9340
Volume 88.7 Å³ per formula unit, formation energy −19.70 eV per formula unit

### Ca2Cr2O5
Space group Ima2 (No. 46), 36 atoms in the conventional cell
Cell: a = 14.900 Å, b = 5.505 Å, c = 5.325 Å
Ca ×8 at 0.6043 0.0209 0.4882
Cr ×4 at 0.0000 0.5000 0.4827
Cr ×4 at 0.7500 0.9341 0.0348
O ×8 at 0.9867 0.7518 0.2343
O ×8 at 0.6354 0.0567 0.9726
O ×4 at 0.7500 0.8825 0.3904
Volume 109.2 Å³ per formula unit, formation energy −24.02 eV per formula unit